# TcX4 (Pbca), X = Cl, Br and I (calculated, ±0.7 kcal/mol per atom)

compound	a (Å)	b (Å)	c (Å)	volume per formula unit (Å³)	X–Tc distance (Å)	formation energy (kcal/mol)
TcCl4	5.997	11.472	13.891	119.4	2.23	-93
TcBr4	6.305	12.092	14.659	139.7	2.39	-50
TcI4	6.780	12.968	15.798	173.6	2.62	-14

---

# Th2J (I4/mcm), J = Al, Ga, In and Tl (±1.5 kcal/mol per atom)

compound	a (Å)	c (Å)	volume per formula unit (Å³)	energy of formation (kcal/mol)
Th2Al	7.640	5.742	83.8	-22
Th2Ga	7.486	5.869	82.2	-32
Th2In	7.752	6.031	90.6	-23
Th2Tl	7.717	6.148	91.5	-21